# Crystal structures (computed, ±0.03 eV per atom)

Li2CuV3O8
Space group P1 (No. 1), 14 atoms in the conventional cell
Cell: a = 5.759 Å, b = 5.762 Å, c = 5.842 Å, α = 61.35 °, β = 61.23 °, γ = 61.17 °
Li ×1 at 0.8870 0.8911 0.3768; neighbours 4 O at 1.95–1.98 Å
Li ×1 at 0.5149 0.4895 0.5022; neighbours 6 O at 1.98–2.13 Å
V ×1 at 0.5390 0.9771 0.0311; neighbours 6 O at 1.66–2.30 Å
V ×1 at 0.0210 0.4617 0.9630; neighbours 6 O at 1.69–2.40 Å
V ×1 at 0.4766 0.5234 0.0043; neighbours 6 O at 1.78–2.05 Å
Cu ×1 at 0.1055 0.1156 0.6155; neighbours 4 O at 1.97–1.99 Å
O ×1 at 0.7480 0.7417 0.7854; neighbours 3 V at 1.92–2.02 Å, 1 Li at 1.98 Å
O ×1 at 0.7342 0.7685 0.2367; neighbours 2 V at 1.66–2.40 Å, 2 Li at 1.95–2.07 Å
O ×1 at 0.2916 0.7423 0.2142; neighbours 2 V at 1.78–2.00 Å, 2 Li at 1.95–2.13 Å
O ×1 at 0.7610 0.2967 0.2128; neighbours 2 V at 1.79–2.05 Å, 2 Li at 1.95–2.02 Å
O ×1 at 0.2310 0.7062 0.7905; neighbours 2 V at 1.89–1.92 Å, 1 Cu at 1.97 Å, 1 Li at 2.11 Å
O ×1 at 0.6968 0.2692 0.7911; neighbours 2 V at 1.90–1.93 Å, 1 Cu at 1.98 Å, 1 Li at 1.98 Å
O ×1 at 0.2440 0.2476 0.7701; neighbours 2 V at 1.69–2.30 Å, 1 Cu at 1.99 Å, 1 Li at 2.12 Å
O ×1 at 0.2493 0.2693 0.2065; neighbours 3 V at 1.97–1.99 Å, 1 Cu at 1.99 Å
Volume 140.9 Å³ per formula unit, formation energy -31.27 eV per formula unit

Li4Cu2Ni3TiP6O24
Space group P1 (No. 1), 40 atoms in the conventional cell
Cell: a = 8.160 Å, b = 8.223 Å, c = 8.485 Å, α = 116.82 °, β = 93.58 °, γ = 116.90 °
Li ×1 at 0.8574 0.0955 0.3665; neighbours 5 O at 1.93–2.18 Å
Li ×1 at 0.1510 0.9088 0.6243; neighbours 5 O at 1.95–2.31 Å
Li ×1 at 0.7344 0.4692 0.8880; neighbours 4 O at 1.95–2.09 Å
Li ×1 at 0.4193 0.3026 0.3194; neighbours 4 O at 1.98–2.16 Å
Ti ×1 at 0.1561 0.7055 0.8513; neighbours 6 O at 1.82–2.11 Å
Cu ×1 at 0.9966 0.0049 0.9918; neighbours 4 O at 1.93–2.16 Å
Cu ×1 at 0.4921 0.9852 0.4837; neighbours 5 O at 1.94–2.26 Å
Ni ×1 at 0.8452 0.2896 0.1474; neighbours 6 O at 1.96–2.19 Å
Ni ×1 at 0.6370 0.7017 0.3432; neighbours 5 O at 2.00–2.05 Å
Ni ×1 at 0.3704 0.3140 0.6694; neighbours 5 O at 1.97–2.06 Å
P ×1 at 0.5778 0.7903 0.0341; neighbours 4 O at 1.51–1.55 Å
P ×1 at 0.2578 0.5446 0.4651; neighbours 4 O at 1.50–1.57 Å
P ×1 at 0.9640 0.1983 0.7475; neighbours 4 O at 1.51–1.56 Å
P ×1 at 0.4297 0.2084 0.9785; neighbours 4 O at 1.50–1.61 Å
P ×1 at 0.0283 0.7809 0.2334; neighbours 4 O at 1.52–1.60 Å
P ×1 at 0.7447 0.4443 0.5288; neighbours 4 O at 1.50–1.58 Å
O ×1 at 0.6974 0.5692 0.4688; neighbours 1 P at 1.51 Å, 1 Ni at 2.01 Å, 1 Li at 2.05 Å
O ×1 at 0.4247 0.3997 0.1214; neighbours 1 P at 1.51 Å, 1 Ni at 2.05 Å, 1 Li at 2.16 Å
O ×1 at 0.1168 0.4001 0.2685; neighbours 1 P at 1.50 Å, 1 Ni at 1.96 Å
O ×1 at 0.8965 0.8584 0.3075; neighbours 1 P at 1.52 Å, 1 Li at 1.96 Å, 1 Ni at 2.05 Å
O ×1 at 0.1819 0.6619 0.6154; neighbours 1 P at 1.57 Å, 1 Ti at 1.91 Å, 1 Li at 2.13 Å
O ×1 at 0.4471 0.7317 0.4827; neighbours 1 P at 1.55 Å, 1 Cu at 1.94 Å, 1 Ni at 2.04 Å
O ×1 at 0.9163 0.1454 0.8955; neighbours 1 P at 1.52 Å, 1 Cu at 1.97 Å, 1 Ni at 2.19 Å
O ×1 at 0.7807 0.0805 0.5821; neighbours 1 P at 1.53 Å, 1 Li at 2.01 Å, 1 Cu at 2.09 Å
O ×1 at 0.5644 0.1802 0.0759; neighbours 1 P at 1.50 Å, 1 Ni at 1.97 Å
O ×1 at 0.5553 0.8243 0.2208; neighbours 1 P at 1.52 Å, 1 Ni at 2.00 Å, 1 Li at 2.18 Å, 1 Cu at 2.26 Å
O ×1 at 0.2108 0.0019 0.8987; neighbours 1 P at 1.61 Å, 1 Cu at 1.97 Å, 1 Li at 2.04 Å, 1 Ti at 2.10 Å
O ×1 at 0.9070 0.5357 0.1139; neighbours 1 P at 1.52 Å, 1 Li at 1.99 Å, 1 Ni at 2.01 Å
O ×1 at 0.0582 0.4456 0.8318; neighbours 1 P at 1.56 Å, 1 Ti at 1.83 Å
O ×1 at 0.7807 0.9856 0.0822; neighbours 1 P at 1.55 Å, 1 Cu at 1.93 Å, 1 Ni at 2.09 Å, 1 Li at 2.09 Å
O ×1 at 0.4680 0.1996 0.8001; neighbours 1 P at 1.54 Å, 2 Li at 2.04–2.31 Å, 1 Ni at 2.06 Å
O ×1 at 0.4068 0.7843 0.9361; neighbours 1 P at 1.55 Å, 1 Ti at 1.82 Å
O ×1 at 0.2079 0.8811 0.3964; neighbours 1 P at 1.54 Å, 1 Li at 1.95 Å, 1 Cu at 2.02 Å
O ×1 at 0.0996 0.8615 0.0970; neighbours 1 P at 1.60 Å, 1 Ti at 2.11 Å, 1 Cu at 2.16 Å
O ×1 at 0.5493 0.2650 0.5207; neighbours 1 P at 1.58 Å, 1 Cu at 1.99 Å, 1 Ni at 2.05 Å, 1 Li at 2.16 Å
O ×1 at 0.8269 0.3278 0.4034; neighbours 1 P at 1.50 Å, 1 Li at 1.93 Å, 1 Ni at 2.08 Å
O ×1 at 0.1137 0.1481 0.6842; neighbours 1 P at 1.51 Å, 1 Ni at 1.97 Å, 1 Li at 1.97 Å
O ×1 at 0.8770 0.5983 0.7381; neighbours 1 P at 1.55 Å, 1 Ti at 2.01 Å, 1 Li at 2.09 Å
O ×1 at 0.5729 0.5888 0.9008; neighbours 1 P at 1.51 Å, 1 Li at 1.95 Å, 1 Ni at 1.98 Å
O ×1 at 0.3014 0.4045 0.5088; neighbours 1 P at 1.53 Å, 1 Li at 1.98 Å, 1 Ni at 1.98 Å
Volume 427.0 Å³ per formula unit, formation energy -89.84 eV per formula unit